Crystal structures (computed, ±5 kJ/mol per atom)

### YAs
Space group Fm-3m (No. 225), 8 atoms in the conventional cell
Cell: a = 5.782 Å
Y ×4 at 0.0000 0.0000 0.5000; neighbours 6 As at 2.89 Å, 12 Y at 4.09 Å
As ×4 at 0.0000 0.0000 0.0000; neighbours 6 Y at 2.89 Å
Volume 48.3 Å³ per formula unit, formation energy -346 kJ/mol
Same arrangement of atoms: ErTe, NdP, ZrZn, TbP

### LuAs2O2
Space group P1 (No. 1), 20 atoms in the conventional cell
Cell: a = 5.780 Å, b = 8.893 Å, c = 9.283 Å, α = 117.98 °, β = 92.13 °, γ = 91.08 °
Lu ×1 at 0.8396 0.7227 0.6202; neighbours 2 O at 2.08–2.11 Å, 1 As at 2.90 Å
Lu ×1 at 0.9162 0.7715 0.1428; neighbours 2 O at 2.10–2.20 Å, 1 As at 2.90 Å
Lu ×1 at 0.9007 0.2159 0.1831; neighbours 5 O at 2.11–2.25 Å, 1 As at 2.90 Å
Lu ×1 at 0.3952 0.2686 0.0257; neighbours 4 O at 2.11–2.16 Å
As ×1 at 0.7596 0.3469 0.8502; neighbours 1 O at 1.74 Å, 2 As at 2.47–2.51 Å
As ×1 at 0.6182 0.3080 0.5757; neighbours 1 O at 1.73 Å, 2 As at 2.46–2.51 Å
As ×1 at 0.1630 0.8411 0.9125; neighbours 1 O at 1.86 Å, 1 As at 2.50 Å, 1 Lu at 2.90 Å
As ×1 at 0.0672 0.1476 0.7147; neighbours 1 O at 1.71 Å, 2 As at 2.47–2.49 Å
As ×1 at 0.0201 0.2377 0.4993; neighbours 1 O at 1.83 Å, 2 As at 2.46–2.49 Å, 1 Lu at 2.90 Å
As ×1 at 0.5963 0.8462 0.9205; neighbours 1 O at 1.84 Å, 1 As at 2.50 Å, 1 Lu at 2.90 Å
As ×1 at 0.5922 0.6342 0.3086; neighbours 1 O at 1.85 Å, 1 As at 2.50 Å
As ×1 at 0.1652 0.6331 0.3391; neighbours 1 O at 1.84 Å, 1 As at 2.50 Å
O ×1 at 0.9312 0.5338 0.9336; neighbours 1 As at 1.74 Å, 1 Lu at 2.10 Å
O ×1 at 0.6518 0.5178 0.6141; neighbours 1 As at 1.73 Å, 1 Lu at 2.08 Å
O ×1 at 0.1394 0.0746 0.9952; neighbours 1 As at 1.86 Å, 2 Lu at 2.16 Å
O ×1 at 0.9070 0.9593 0.6255; neighbours 1 As at 1.71 Å, 1 Lu at 2.11 Å
O ×1 at 0.9578 0.0490 0.3021; neighbours 1 As at 1.83 Å, 2 Lu at 2.20–2.25 Å
O ×1 at 0.6186 0.0805 0.0200; neighbours 1 As at 1.84 Å, 2 Lu at 2.11 Å
O ×1 at 0.6309 0.4038 0.2351; neighbours 1 As at 1.85 Å, 2 Lu at 2.15–2.20 Å
O ×1 at 0.1297 0.4078 0.1821; neighbours 1 As at 1.84 Å, 2 Lu at 2.13 Å
Volume 105.2 Å³ per formula unit, formation energy -759 kJ/mol

### CaMg6V
Space group Amm2 (No. 38), 16 atoms in the conventional cell
Cell: a = 5.138 Å, b = 6.510 Å, c = 11.272 Å
Ca ×2 at 0.0000 0.5000 0.3314; neighbours 10 Mg at 3.18–3.33 Å, 2 V at 3.22 Å
Mg ×4 at 0.0000 0.2639 0.0846; neighbours 8 Mg at 3.07–3.44 Å, 2 V at 3.11 Å, 2 Ca at 3.18–3.33 Å
Mg ×2 at 0.0000 0.5000 0.8345; neighbours 10 Mg at 3.16–3.30 Å, 2 Ca at 3.26 Å
Mg ×4 at 0.5000 0.2586 0.9205; neighbours 2 V at 3.12–3.39 Å, 8 Mg at 3.14–3.37 Å, 2 Ca at 3.23 Å
Mg ×2 at 0.5000 0.5000 0.6642; neighbours 10 Mg at 3.21–3.29 Å, 2 V at 3.26 Å
V ×2 at 0.5000 0.5000 0.1591; neighbours 10 Mg at 3.11–3.39 Å, 2 Ca at 3.22 Å
Volume 188.5 Å³ per formula unit, formation energy 157 kJ/mol

### IrTe2
Space group P4_2/mnm (No. 136), 6 atoms in the conventional cell
Cell: a = 6.038 Å, c = 4.127 Å
Te ×4 at 0.1937 0.1937 0.0000; neighbours 3 Ir at 2.62–2.64 Å, 1 Te at 3.31 Å
Ir ×2 at 0.0000 0.0000 0.5000; neighbours 6 Te at 2.62–2.64 Å
Volume 75.2 Å³ per formula unit, formation energy 4 kJ/mol

Crystal structures (±3 kJ/mol per atom)

NiAlO3
Space group P6_3/mmc (No. 194), 10 atoms in the conventional cell
Cell: a = 3.089 Å, c = 11.051 Å
Al ×2 at 0.0000 0.0000 0.0000; neighbours 6 O at 1.99 Å
Ni ×2 at 0.3333 0.6667 0.2500; neighbours 5 O at 1.78–1.88 Å
O ×4 at 0.6667 0.3333 0.9206; neighbours 1 Ni at 1.88 Å, 3 Al at 1.99 Å
O ×2 at 0.0000 0.0000 0.7500; neighbours 3 Ni at 1.78 Å
Volume 45.7 Å³ per formula unit, formation energy −969 kJ/mol

NaY4PS5O24
Space group P1 (No. 1), 105 atoms in the conventional cell
Cell: a = 9.042 Å, b = 9.053 Å, c = 23.614 Å, α = 89.73 °, β = 89.80 °, γ = 60.28 °
Na: neighbours 6 O at 2.33–2.81 Å
Y: neighbours 6 O at 2.10–2.32 Å
P: neighbours 4 O at 1.52–1.54 Å
S: neighbours 4 O at 1.45–1.49 Å
O: neighbours 0 to 1 S at 1.45–1.49 Å, 1 Y at 2.10–2.32 Å, 0 to 1 P at 1.52–1.54 Å, 0 to 1 Na at 2.33–2.81 Å
Volume 559.5 Å³ per formula unit, formation energy −8602 kJ/mol